Reactions of solids, 0 K (calculated, from a machine-learned potential)

3 Rb2Te + 2 GaBr3 = 6 RbBr + Ga2Te3   -7.91 ± 0.5 eV
Sr3N2 + 2 ScI3 = 3 SrI2 + 2 ScN   -12.84 ± 0.4 eV

Crystal structures of Rb2H6TeSO10 (±3 kcal/mol)

a) Pc, 268.7 Å³ per formula unit, energy above the lowest 137.1 kcal/mol
   Rb: 8 to 12 O at 2.68–3.74 Å
   Te: 4 to 6 O at 1.81–2.12 Å
   H: 1 O at 0.96–1.00 Å
   S: 3 O at 1.49–1.68 Å
   O: 0 to 1 S at 1.49–1.68 Å, 1 to 3 Rb at 2.68–3.74 Å, 0 to 1 O at 1.31 Å, 0 to 2 H at 0.96–1.00 Å, 0 to 1 Te at 1.81–2.12 Å

b) P2_1/c, 241.3 Å³ per formula unit, energy above the lowest 0.0 kcal/mol
   Rb: 9 O at 2.88–3.23 Å
   Te: 6 O at 1.91 Å
   H: 1 O at 0.98 Å
   S: 4 O at 1.47 Å
   O: 0 to 1 H at 0.98 Å, 0 to 1 Te at 1.91 Å, 1 to 2 Rb at 2.88–3.23 Å, 0 to 1 S at 1.47 Å

Crystal structures of RbMg14Ti (±10 kJ/mol)

A) P-6m2, 387.9 Å³ per formula unit, energy above the lowest 0.0 kJ/mol
   Rb: 12 Mg at 3.28–3.41 Å
   Mg: 10 to 12 Mg at 3.06–3.39 Å, 0 to 2 Ti at 3.06–3.27 Å, 0 to 2 Rb at 3.28–3.41 Å
   Ti: 12 Mg at 3.06–3.27 Å

B) Amm2, 388.3 Å³ per formula unit, energy above the lowest 42.8 kJ/mol
   Rb: 14 Mg at 3.21–4.39 Å, 2 Ti at 3.30 Å
   Mg: 8 to 12 Mg at 3.06–3.45 Å, 0 to 2 Ti at 3.05–3.50 Å, 0 to 2 Rb at 3.21–4.39 Å
   Ti: 10 Mg at 3.05–3.50 Å, 2 Rb at 3.30 Å

Crystal structures of Rb6Ti2O7 (±2 kcal/mol)

1) P-3, 399.3 Å³ per formula unit, relative energy 22.9 kcal/mol
   Rb: 5 O at 2.76–2.96 Å
   Rb: 4 O at 2.74–2.95 Å
   Ti: 4 O at 1.80–1.91 Å
   Ti: 4 O at 1.80–1.91 Å
   O: 1 Ti at 1.80 Å, 4 Rb at 2.74–2.96 Å
   O: 1 Ti at 1.80 Å, 4 Rb at 2.75–2.95 Å
   O: 2 Ti at 1.91 Å, 3 Rb at 2.95 Å

2) P2_1/c, 312.5 Å³ per formula unit, relative energy 0.0 kcal/mol
   Rb: 7 O at 2.82–3.73 Å
   Rb: 7 O at 2.85–3.72 Å
   Rb: 6 O at 2.77–3.53 Å
   Ti: 4 O at 1.80–1.89 Å
   O: 2 Ti at 1.89 Å, 4 Rb at 2.99–3.07 Å
   O: 1 Ti at 1.80 Å, 5 Rb at 2.79–3.03 Å
   O: 1 Ti at 1.80 Å, 6 Rb at 2.77–3.72 Å
   O: 1 Ti at 1.81 Å, 7 Rb at 2.82–3.73 Å

Isostructural Rb2XTiF6, X = Li, Na and K, I4/mmm (No. 139) (±0.03 eV/atom)

compound,a (Å),c (Å),volume per formula unit (Å³),X–F distance (Å),formation energy (eV/atom)
Rb2LiTiF6,5.825,8.134,138.0,2.11,−3.363
Rb2NaTiF6,6.018,8.345,151.1,2.26,−3.358
Rb2KTiF6,6.320,8.772,175.2,2.47,−3.321

Crystal structures of RbMg6TiO8 (±7 meV/atom)

a) Pm, 200.9 Å³ per formula unit, energy above the lowest 0 meV/atom; a = 6.596 Å, b = 4.077 Å, c = 7.476 Å, β = 92.4 °
   Rb: 6 O at 2.61–3.75 Å
   Mg: 5 O at 1.96–2.17 Å
   Ti: 5 O at 1.80–2.11 Å
   O: 2 to 5 Mg at 1.96–2.17 Å, 0 to 2 Ti at 1.80–2.11 Å, 0 to 2 Rb at 2.61–3.75 Å

b) Pmm2, 189.1 Å³ per formula unit, energy above the lowest 166 meV/atom; a = 4.189 Å, b = 7.997 Å, c = 5.644 Å
   Rb: 10 O at 2.41–3.31 Å
   Mg: 5 O at 1.93–2.32 Å
   Ti: 5 O at 1.86–2.10 Å
   O: 0 to 2 Ti at 1.86–2.10 Å, 3 to 5 Mg at 1.93–2.32 Å, 0 to 2 Rb at 2.41–3.31 Å